Crystal structures (computed, machine-learned potential, ±5 kJ/mol per atom)

LuCoC
Space group P4/mmm (No. 123), 3 atoms in the conventional cell
Cell: a = 3.434 Å, c = 3.634 Å
Lu ×1 at 0.5000 0.5000 0.0000
Co ×1 at 0.0000 0.0000 0.5000
C ×1 at 0.0000 0.0000 0.0000
Volume 42.8 Å³ per formula unit, formation energy -104 kJ/mol

CoLuC6N6
Space group P6_3/mmc (No. 194), 28 atoms in the conventional cell
Cell: a = 7.343 Å, c = 12.917 Å
Lu ×2 at 0.3333 0.6667 0.2500
Co ×2 at 0.0000 0.0000 0.5000
C ×12 at 0.1201 0.8799 0.4155
N ×12 at 0.1935 0.8065 0.3621
Volume 301.6 Å³ per formula unit, formation energy -124 kJ/mol
Same arrangement of atoms: CoPrC6N6, CoErC6N6

Mg14CoC
Space group P1 (No. 1), 16 atoms in the conventional cell
Cell: a = 6.194 Å, b = 6.196 Å, c = 10.307 Å, α = 81.12 °, β = 81.09 °, γ = 60.06 °
Mg ×1 at 0.8734 0.3770 0.8802
Mg ×1 at 0.7928 0.2939 0.3753
Mg ×1 at 0.3733 0.3719 0.8798
Mg ×1 at 0.2897 0.2880 0.3872
Mg ×1 at 0.8816 0.8704 0.8786
Mg ×1 at 0.7878 0.7884 0.3881
Mg ×1 at 0.0928 0.0816 0.6421
Mg ×1 at 0.1723 0.1561 0.1181
Mg ×1 at 0.5704 0.5968 0.6438
Mg ×1 at 0.6573 0.6729 0.1177
Mg ×1 at 0.2893 0.7911 0.3905
Mg ×1 at 0.1700 0.6671 0.1250
Mg ×1 at 0.5778 0.0742 0.6404
Mg ×1 at 0.6650 0.1629 0.1310
Co ×1 at 0.3711 0.8706 0.8891
C ×1 at 0.4355 0.9372 0.5130
Volume 337.3 Å³ per formula unit, formation energy 243 kJ/mol

Mg14CoC
Space group Amm2 (No. 38), 32 atoms in the conventional cell
Cell: a = 8.581 Å, b = 7.789 Å, c = 9.914 Å
Mg ×2 at 0.0000 0.0000 0.8502
Mg ×2 at 0.0000 0.0000 0.3110
Mg ×4 at 0.5000 0.6850 0.6509
Mg ×4 at 0.0000 0.8039 0.5846
Mg ×8 at 0.6749 0.8098 0.3991
Mg ×4 at 0.6978 0.0000 0.7008
Mg ×4 at 0.7735 0.0000 0.0680
Co ×2 at 0.5000 0.0000 0.9121
C ×2 at 0.5000 0.0000 0.3219
Volume 331.3 Å³ per formula unit, formation energy 262 kJ/mol

Mg6CoC
Space group Amm2 (No. 38), 16 atoms in the conventional cell
Cell: a = 3.722 Å, b = 8.210 Å, c = 9.148 Å
Mg ×4 at 0.5000 0.2505 0.1426
Mg ×4 at 0.0000 0.3206 0.8844
Mg ×2 at 0.0000 0.5000 0.2065
Mg ×2 at 0.0000 0.5000 0.5982
Co ×2 at 0.5000 0.5000 0.3971
C ×2 at 0.5000 0.5000 0.7453
Volume 139.8 Å³ per formula unit, formation energy 283 kJ/mol

Mg6CoC
Space group Amm2 (No. 38), 16 atoms in the conventional cell
Cell: a = 3.156 Å, b = 7.967 Å, c = 11.495 Å
Mg ×4 at 0.5000 0.3200 0.0949
Mg ×2 at 0.5000 0.5000 0.8623
Mg ×4 at 0.0000 0.1719 0.8294
Mg ×2 at 0.0000 0.5000 0.6483
Co ×2 at 0.5000 0.5000 0.4784
C ×2 at 0.0000 0.5000 0.1628
Volume 144.5 Å³ per formula unit, formation energy 261 kJ/mol